## Relaxed crystal structure (computed, machine-learned potential, ±0.7 kcal/mol per atom)

LiCu5P2O8
Space group P1 (No. 1), 16 atoms in the conventional cell
Cell: a = 5.137 Å, b = 5.352 Å, c = 6.275 Å, α = 88.34 °, β = 88.03 °, γ = 88.71 °
Li ×1 at 0.0050 0.6752 0.7452
Cu ×1 at 0.4928 0.7833 0.0099
Cu ×1 at 0.4833 0.3551 0.7687
Cu ×1 at 0.0157 0.2159 0.4989
Cu ×1 at 0.4816 0.3653 0.2373
Cu ×1 at 0.0498 0.6479 0.2677
P ×1 at 0.9858 0.1537 0.9901
P ×1 at 0.5155 0.8378 0.5044
O ×1 at 0.0916 0.8844 0.9771
O ×1 at 0.6878 0.1572 0.0005
O ×1 at 0.0826 0.3134 0.7938
O ×1 at 0.6297 0.7029 0.7031
O ×1 at 0.2167 0.8187 0.5107
O ×1 at 0.5974 0.1111 0.4976
O ×1 at 0.6322 0.7029 0.3055
O ×1 at 0.0900 0.2751 0.1896
Volume 172.3 Å³ per formula unit, formation energy -598 kcal/mol